Crystal structure (computed, ±0.05 eV per atom)

Sc4Ir7Ge6
Space group Im-3m (No. 229), 34 atoms in the conventional cell
Cell: a = 8.102 Å
Sc ×8 at 0.7500 0.7500 0.7500; neighbours 8 Ir at 2.86–3.51 Å, 6 Ge at 2.91 Å, 6 Sc at 4.05 Å
Ge ×12 at 0.3119 0.0000 0.0000; neighbours 5 Ir at 2.53 Å, 4 Sc at 2.91 Å
Ir ×12 at 0.7500 0.5000 0.0000; neighbours 4 Ge at 2.53 Å, 4 Ir at 2.86 Å, 4 Sc at 2.86 Å
Ir ×2 at 0.0000 0.0000 0.0000; neighbours 6 Ge at 2.53 Å, 8 Sc at 3.51 Å
Volume 265.9 Å³ per formula unit, formation energy -15.26 eV per formula unit